Relaxed crystal structures (calculated, ±0.05 eV/atom)

InGaSnO5
Space group P2/m (No. 10), 32 atoms in the conventional cell
Cell: a = 10.826 Å, b = 3.197 Å, c = 11.783 Å, β = 99.19 °
In ×2 at 0.3033 0.5000 0.0774
In ×2 at 0.3821 0.0000 0.3299
Ga ×2 at 0.0847 0.5000 0.2644
Ga ×2 at 0.6003 0.0000 0.1519
Sn ×1 at 0.0000 0.0000 0.0000
Sn ×1 at 0.0000 0.0000 0.5000
Sn ×2 at 0.3093 0.5000 0.5920
O ×2 at 0.3087 0.0000 0.4839
O ×2 at 0.1156 0.5000 0.5476
O ×2 at 0.4276 0.0000 0.1510
O ×2 at 0.0025 0.5000 0.1152
O ×2 at 0.2541 0.5000 0.2569
O ×2 at 0.5049 0.5000 0.3642
O ×2 at 0.1852 0.0000 0.0284
O ×2 at 0.6996 0.0000 0.2950
O ×2 at 0.0476 0.0000 0.3345
O ×2 at 0.6287 0.5000 0.0830
Volume 100.7 Å³ per formula unit, formation energy −2.047 eV/atom

---

KAgCu3Mo4O16
Space group P2_1/c (No. 14), 100 atoms in the conventional cell
Cell: a = 5.029 Å, b = 14.476 Å, c = 19.776 Å, β = 92.78 °
K ×4 at 0.6779 0.0294 0.6008
Cu ×4 at 0.2793 0.2946 0.8275
Cu ×4 at 0.2061 0.0605 0.1127
Cu ×4 at 0.6919 0.3246 0.5724
Ag ×4 at 0.7781 0.1387 0.7920
Mo ×4 at 0.2189 0.2315 0.6720
Mo ×4 at 0.2491 0.8970 0.7722
Mo ×4 at 0.6928 0.5856 0.5700
Mo ×4 at 0.8245 0.3226 0.9399
O ×4 at 0.5823 0.8084 0.3901
O ×4 at 0.9923 0.3561 0.1824
O ×4 at 0.8787 0.8343 0.1174
O ×4 at 0.4893 0.6282 0.3477
O ×4 at 0.8904 0.0145 0.0622
O ×4 at 0.1207 0.7533 0.9902
O ×4 at 0.4347 0.2374 0.7487
O ×4 at 0.9428 0.0081 0.2100
O ×4 at 0.0301 0.8105 0.7343
O ×4 at 0.3145 0.5767 0.0312
O ×4 at 0.4021 0.5538 0.6131
O ×4 at 0.6001 0.2681 0.8808
O ×4 at 0.9951 0.6706 0.3657
O ×4 at 0.8789 0.6412 0.0994
O ×4 at 0.5447 0.0655 0.2892
O ×4 at 0.4019 0.1265 0.0129
Volume 359.5 Å³ per formula unit, formation energy −1.641 eV/atom

---

LaMnO3
Space group P-1 (No. 2), 20 atoms in the conventional cell
Cell: a = 5.512 Å, b = 5.527 Å, c = 7.896 Å, α = 89.51 °, β = 88.95 °, γ = 88.49 °
La ×2 at 0.9912 0.5326 0.2484
La ×2 at 0.5068 0.0350 0.2516
Mn ×1 at 0.5000 0.5000 0.5000
Mn ×1 at 0.0000 0.0000 0.0000
Mn ×1 at 0.5000 0.5000 0.0000
Mn ×1 at 0.0000 0.0000 0.5000
O ×2 at 0.4250 0.4861 0.2362
O ×2 at 0.0741 0.9862 0.2636
O ×2 at 0.7854 0.2868 0.0392
O ×2 at 0.7807 0.2823 0.4582
O ×2 at 0.2696 0.2019 0.9593
O ×2 at 0.2956 0.2301 0.5397
Volume 60.1 Å³ per formula unit, formation energy −2.999 eV/atom

---

YFe2O4
Space group C2/m (No. 12), 28 atoms in the conventional cell
Cell: a = 16.686 Å, b = 3.473 Å, c = 6.034 Å, β = 96.68 °
Y ×4 at 0.2493 0.0000 0.2487
Fe ×4 at 0.0704 0.0000 0.8580
Fe ×4 at 0.9313 0.5000 0.6423
O ×4 at 0.9413 0.0000 0.8027
O ×4 at 0.9438 0.5000 0.3249
O ×4 at 0.1884 0.0000 0.8957
O ×4 at 0.1857 0.5000 0.3976
Volume 86.8 Å³ per formula unit, formation energy −2.437 eV/atom

---

NdAlSn
Space group P-6m2 (No. 187), 3 atoms in the conventional cell
Cell: a = 4.502 Å, c = 4.175 Å
Nd ×1 at 0.3333 0.6667 0.0000
Al ×1 at 0.0000 0.0000 0.5000
Sn ×1 at 0.6667 0.3333 0.5000
Volume 73.3 Å³ per formula unit, formation energy −0.656 eV/atom

---

Os3C10SO10
Space group P-1 (No. 2), 48 atoms in the conventional cell
Cell: a = 6.824 Å, b = 9.403 Å, c = 12.989 Å, α = 82.47 °, β = 87.88 °, γ = 71.89 °
Os ×2 at 0.1764 0.2391 0.3620
Os ×2 at 0.3613 0.1843 0.1662
Os ×2 at 0.2455 0.4763 0.2251
C ×2 at 0.3360 0.2480 0.0196
C ×2 at 0.2505 0.5767 0.0875
C ×2 at 0.9676 0.3629 0.7223
C ×2 at 0.6926 0.0037 0.8352
C ×2 at 0.0511 0.6454 0.5617
C ×2 at 0.4557 0.5521 0.2686
C ×2 at 0.5389 0.7325 0.7019
C ×2 at 0.9020 0.9418 0.6189
C ×2 at 0.6542 0.0900 0.1576
C ×2 at 0.6531 0.8192 0.5155
S ×2 at 0.9826 0.6639 0.8034
O ×2 at 0.3126 0.2893 0.9329
O ×2 at 0.7238 0.1162 0.8356
O ×2 at 0.8139 0.4234 0.4835
O ×2 at 0.4191 0.4046 0.7041
O ×2 at 0.5476 0.8506 0.4445
O ×2 at 0.6282 0.2400 0.3361
O ×2 at 0.0549 0.9493 0.3906
O ×2 at 0.8281 0.0362 0.1517
O ×2 at 0.9046 0.7320 0.3083
O ×2 at 0.7417 0.3632 0.9943
Volume 392.7 Å³ per formula unit, formation energy −0.686 eV/atom